Crystal structure (calculated, ±5 kJ/mol per atom)

### Hf2RePt
Space group P4/mmm (No. 123), 4 atoms in the conventional cell
Cell: a = 4.550 Å, c = 3.369 Å
Hf ×2 at 0.0000 0.5000 0.0000
Re ×1 at 0.5000 0.5000 0.5000
Pt ×1 at 0.0000 0.0000 0.5000
Volume 69.7 Å³ per formula unit, formation energy -277 kJ/mol
Same arrangement of atoms: Mg2PdCu, TaVTc2, Ti2MoTc, Nb2MoOs